Crystal structures of Ba3CaCu6La2O13 (calculated, ±16 kJ/mol)

A) Cm, 353.9 Å³ per formula unit, energy above the lowest 24.4 kJ/mol; a = 7.725 Å, b = 7.872 Å, c = 12.202 Å, β = 107.5 °
   Ba: 9 O at 2.73–3.47 Å
   Ca: 7 O at 2.33–2.72 Å
   La: 8 O at 2.44–2.58 Å
   Cu: 3 to 5 O at 1.80–2.35 Å
   O: 2 Cu at 1.80–2.35 Å, 1 to 4 Ba at 2.73–3.47 Å, 0 to 1 Ca at 2.33–2.72 Å, 0 to 2 La at 2.44–2.58 Å

B) Cm, 353.2 Å³ per formula unit, energy above the lowest 0.0 kJ/mol; a = 7.691 Å, b = 7.810 Å, c = 11.760 Å, β = 90.3 °
   Ba: 9 O at 2.74–3.62 Å
   Ca: 8 O at 2.42–2.58 Å
   La: 8 to 9 O at 2.43–3.22 Å
   Cu: 3 to 5 O at 1.80–2.38 Å
   O: 1 to 2 Cu at 1.80–2.38 Å, 0 to 1 Ca at 2.42–2.58 Å, 0 to 2 La at 2.43–3.22 Å, 1 to 4 Ba at 2.74–3.62 Å

* * *

Relaxed crystal structure (±0.05 eV/atom)

BaLaSi2
Space group Cmcm (No. 63), 16 atoms in the conventional cell
Cell: a = 4.590 Å, b = 14.628 Å, c = 6.730 Å
Ba ×4 at 0.5000 0.7243 0.2500; neighbours 6 Si at 3.37–3.59 Å, 5 La at 3.99–4.24 Å, 6 Ba at 4.14–4.59 Å
La ×4 at 0.0000 0.9515 0.2500; neighbours 8 Si at 3.16–3.20 Å, 4 La at 3.65–4.59 Å, 5 Ba at 3.99–4.24 Å
Si ×8 at 0.0000 0.5782 0.4326; neighbours 2 Si at 2.46 Å, 4 La at 3.16–3.20 Å, 3 Ba at 3.37–3.59 Å
Volume 113.0 Å³ per formula unit, formation energy -0.643 eV/atom

* * *

Relaxed crystal structures (±0.05 eV per atom)

### Mg6LaC
Space group P1 (No. 1), 8 atoms in the conventional cell
Cell: a = 5.570 Å, b = 6.084 Å, c = 6.114 Å, α = 88.30 °, β = 76.95 °, γ = 67.77 °
La ×1 at 0.9896 0.3491 0.5670; neighbours 1 C at 2.46 Å, 14 Mg at 3.30–4.05 Å
Mg ×1 at 0.5942 0.9700 0.5894; neighbours 1 C at 2.22 Å, 7 Mg at 3.01–3.44 Å, 3 La at 3.32–3.73 Å
Mg ×1 at 0.2042 0.7907 0.3741; neighbours 1 C at 2.19 Å, 8 Mg at 2.97–3.52 Å, 2 La at 3.30–3.41 Å
Mg ×1 at 0.5942 0.2909 0.1953; neighbours 1 C at 2.18 Å, 7 Mg at 2.99–3.22 Å, 3 La at 3.51–4.05 Å
Mg ×1 at 0.1963 0.1611 0.0307; neighbours 1 C at 2.17 Å, 7 Mg at 2.99–3.29 Å, 2 La at 3.30 Å
Mg ×1 at 0.7295 0.7582 0.0945; neighbours 1 C at 2.26 Å, 9 Mg at 2.97–3.52 Å, 2 La at 3.79–3.92 Å
Mg ×1 at 0.3083 0.6231 0.8370; neighbours 8 Mg at 3.05–3.44 Å, 2 La at 3.52 Å
C ×1 at 0.3836 0.0569 0.3121; neighbours 5 Mg at 2.17–2.26 Å, 1 La at 2.46 Å
Volume 186.5 Å³ per formula unit, formation energy 0.52 eV per formula unit

---

### K2H6B10O19
Space group P-1 (No. 2), 74 atoms in the conventional cell
Cell: a = 7.541 Å, b = 9.194 Å, c = 11.664 Å, α = 99.02 °, β = 106.44 °, γ = 91.19 °
K ×2 at 0.9796 0.0442 0.7584; neighbours 9 O at 2.60–3.44 Å
K ×2 at 0.4355 0.7481 0.7126; neighbours 10 O at 2.80–3.50 Å
B ×2 at 0.6831 0.9429 0.4448; neighbours 3 O at 1.36–1.38 Å
B ×2 at 0.4564 0.7437 0.4048; neighbours 3 O at 1.35–1.38 Å
B ×2 at 0.5014 0.8514 0.2326; neighbours 4 O at 1.47 Å
B ×2 at 0.5075 0.7527 0.0226; neighbours 3 O at 1.35–1.39 Å
B ×2 at 0.3204 0.9513 0.0531; neighbours 3 O at 1.34–1.38 Å
B ×2 at 0.2734 0.5146 0.4085; neighbours 3 O at 1.34–1.38 Å
B ×2 at 0.0749 0.3326 0.4406; neighbours 3 O at 1.35–1.38 Å
B ×2 at 0.0953 0.3319 0.2344; neighbours 4 O at 1.46 Å
B ×2 at 0.1278 0.1663 0.0548; neighbours 3 O at 1.34–1.38 Å
B ×2 at 0.9152 0.3532 0.0250; neighbours 3 O at 1.34–1.39 Å
H ×2 at 0.8705 0.1161 0.5049; neighbours 1 O at 0.98 Å
H ×2 at 0.6390 0.5803 0.9644; neighbours 1 O at 0.97 Å
H ×2 at 0.0550 0.3046 0.6041; neighbours 1 O at 0.99 Å
H ×2 at 0.7575 0.3866 0.8637; neighbours 1 O at 0.97 Å
H ×2 at 0.2233 0.3124 0.7894; neighbours 1 O at 0.98 Å
H ×2 at 0.0802 0.4318 0.7896; neighbours 1 O at 0.98 Å
O ×2 at 0.8013 0.0435 0.5317; neighbours 1 H at 0.98 Å, 1 B at 1.36 Å, 1 K at 2.60 Å
O ×2 at 0.5912 0.8414 0.4872; neighbours 2 B at 1.38 Å, 1 K at 3.38 Å
O ×2 at 0.3837 0.6426 0.4577; neighbours 2 B at 1.37 Å, 1 K at 2.89 Å
O ×2 at 0.6538 0.9422 0.3244; neighbours 2 B at 1.36–1.47 Å, 2 K at 3.01–3.18 Å
O ×2 at 0.4042 0.7511 0.2854; neighbours 2 B at 1.35–1.47 Å, 1 K at 3.44 Å
O ×2 at 0.5762 0.7604 0.1437; neighbours 2 B at 1.35–1.47 Å
O ×2 at 0.3819 0.8514 0.9741; neighbours 2 B at 1.38 Å, 1 K at 3.19 Å
O ×2 at 0.3706 0.9517 0.1731; neighbours 2 B at 1.34–1.47 Å, 2 K at 2.97–3.02 Å
O ×2 at 0.5569 0.6562 0.9378; neighbours 1 H at 0.97 Å, 1 B at 1.36 Å, 1 K at 2.80 Å
O ×2 at 0.1963 0.4567 0.4872; neighbours 2 B at 1.38 Å, 1 K at 3.50 Å
O ×2 at 0.0127 0.2613 0.5167; neighbours 1 H at 0.99 Å, 1 B at 1.36 Å
O ×2 at 0.2457 0.4466 0.2934; neighbours 2 B at 1.34–1.47 Å, 1 K at 3.04 Å
O ×2 at 0.0129 0.2791 0.3204; neighbours 2 B at 1.35–1.46 Å, 2 K at 2.98–3.29 Å
O ×2 at 0.1715 0.2056 0.1753; neighbours 2 B at 1.34–1.47 Å, 2 K at 2.85–2.87 Å
O ×2 at 0.9995 0.2367 0.9759; neighbours 2 B at 1.38 Å, 1 K at 2.82 Å
O ×2 at 0.9523 0.3948 0.1455; neighbours 2 B at 1.34–1.47 Å
O ×2 at 0.2005 0.0487 0.9988; neighbours 2 B at 1.38 Å, 1 K at 2.82 Å
O ×2 at 0.7877 0.4259 0.9499; neighbours 1 H at 0.97 Å, 1 B at 1.37 Å
O ×2 at 0.0971 0.3344 0.7484; neighbours 2 H at 0.98 Å, 1 K at 2.82 Å
Volume 382.1 Å³ per formula unit, formation energy -86.69 eV per formula unit

---

### BeAu3
Space group Pm-3m (No. 221), 4 atoms in the conventional cell
Cell: a = 3.927 Å
Be ×1 at 0.0000 0.0000 0.0000; neighbours 12 Au at 2.78 Å
Au ×3 at 0.0000 0.5000 0.5000; neighbours 8 Au at 2.78 Å, 4 Be at 2.78 Å
Volume 60.5 Å³ per formula unit, formation energy 0.32 eV per formula unit
Same arrangement of atoms: Sc3Al, Pt3Bi, Rb3Gd, Sm3Ho

* * *

Relaxed crystal structures (±0.05 eV/atom)

### LiLaC4O10
Space group P2/c (No. 13), 64 atoms in the conventional cell
Cell: a = 12.541 Å, b = 7.500 Å, c = 9.407 Å, β = 96.99 °
Li ×4; neighbours 4 O at 1.96–2.11 Å
La ×4; neighbours 9 O at 2.44–3.30 Å
C ×4; neighbours 2 O at 1.25 Å, 1 C at 1.54 Å
C ×2; neighbours 2 O at 1.25 Å, 1 C at 1.55 Å
C ×2; neighbours 2 O at 1.25 Å, 1 C at 1.55 Å
C ×4; neighbours 2 O at 1.25 Å, 1 C at 1.54 Å
C ×4; neighbours 2 O at 1.24–1.26 Å, 1 C at 1.55 Å
O ×4; neighbours 1 C at 1.25 Å, 1 Li at 2.11 Å, 1 La at 2.56 Å
O ×4; neighbours 1 C at 1.25 Å, 1 La at 2.44 Å
O ×4; neighbours 1 C at 1.25 Å, 1 La at 2.48 Å
O ×4; neighbours 1 C at 1.26 Å, 1 Li at 1.96 Å, 1 La at 2.53 Å
O ×4; neighbours 1 O at 1.21 Å
O ×4; neighbours 1 C at 1.24 Å, 1 La at 2.53 Å
O ×4; neighbours 1 C at 1.25 Å, 1 Li at 1.97 Å, 1 La at 2.55 Å
O ×4; neighbours 1 C at 1.26 Å, 1 Li at 2.03 Å, 1 La at 2.57 Å
O ×4; neighbours 1 O at 1.21 Å
O ×4; neighbours 1 C at 1.25 Å, 2 La at 2.49–3.30 Å
Volume 219.6 Å³ per formula unit, formation energy -1.681 eV/atom

### LaLuC3
Space group P1 (No. 1), 20 atoms in the conventional cell
Cell: a = 7.211 Å, b = 7.227 Å, c = 7.264 Å, α = 109.41 °, β = 109.31 °, γ = 107.31 °
La ×1; neighbours 9 C at 2.63–3.13 Å, 5 La at 3.43–5.16 Å, 8 Lu at 3.61–4.13 Å
La ×1; neighbours 9 C at 2.57–2.97 Å, 5 La at 3.44–5.15 Å, 8 Lu at 3.60–4.13 Å
La ×1; neighbours 9 C at 2.61–2.93 Å, 5 La at 3.40–5.16 Å, 8 Lu at 3.63–3.94 Å
La ×1; neighbours 9 C at 2.55–3.32 Å, 5 La at 3.40–5.11 Å, 8 Lu at 3.59–3.96 Å
Lu ×1; neighbours 10 C at 2.34–3.14 Å, 3 Lu at 3.47–3.53 Å, 8 La at 3.60–4.13 Å
Lu ×1; neighbours 8 C at 2.33–3.05 Å, 3 Lu at 3.36–3.53 Å, 8 La at 3.61–3.96 Å
Lu ×1; neighbours 9 C at 2.34–3.24 Å, 3 Lu at 3.45–3.60 Å, 8 La at 3.63–3.89 Å
Lu ×1; neighbours 8 C at 2.34–3.18 Å, 3 Lu at 3.36–3.60 Å, 8 La at 3.59–4.13 Å
C ×1; neighbours 1 C at 1.35 Å, 2 Lu at 2.64–2.69 Å, 4 La at 2.66–2.97 Å
C ×1; neighbours 1 C at 1.33 Å, 2 Lu at 2.48–2.59 Å, 4 La at 2.73–2.88 Å
C ×1; neighbours 1 C at 1.33 Å, 4 Lu at 2.35–3.21 Å, 2 La at 2.57–2.65 Å
C ×1; neighbours 1 C at 1.35 Å, 3 Lu at 2.37–2.72 Å, 2 La at 2.55–2.67 Å
C ×1; neighbours 1 C at 1.36 Å, 2 Lu at 2.49–2.51 Å, 4 La at 2.65–2.91 Å
C ×1; neighbours 1 C at 1.34 Å, 3 Lu at 2.34–3.05 Å, 4 La at 2.67–3.32 Å
C ×1; neighbours 1 C at 1.34 Å, 3 Lu at 2.34–2.71 Å, 2 La at 2.59–2.75 Å
C ×1; neighbours 1 C at 1.36 Å, 4 Lu at 2.42–3.03 Å, 2 La at 2.58–2.63 Å
C ×1; neighbours 1 C at 1.33 Å, 2 Lu at 2.54–2.55 Å, 4 La at 2.69–2.93 Å
C ×1; neighbours 1 C at 1.33 Å, 2 Lu at 2.49–2.64 Å, 4 La at 2.74–2.90 Å
C ×1; neighbours 1 C at 1.33 Å, 4 Lu at 2.33–3.19 Å, 2 La at 2.61–2.64 Å
C ×1; neighbours 1 C at 1.33 Å, 4 Lu at 2.34–3.24 Å, 2 La at 2.55–2.61 Å
Volume 74.9 Å³ per formula unit, formation energy -0.277 eV/atom

### Mg23La6C
Space group Fm-3m (No. 225), 120 atoms in the conventional cell
Cell: a = 14.479 Å
La ×24; neighbours 1 C at 2.70 Å, 12 Mg at 3.53–3.74 Å, 4 La at 3.81 Å
Mg ×32; neighbours 9 Mg at 2.96–3.18 Å, 3 La at 3.53 Å
Mg ×32; neighbours 10 Mg at 3.02–3.49 Å, 3 La at 3.73 Å
Mg ×24; neighbours 8 Mg at 2.96–3.17 Å, 4 La at 3.74 Å
Mg ×4; neighbours 8 Mg at 3.02 Å
C ×4; neighbours 6 La at 2.70 Å
Volume 758.9 Å³ per formula unit, formation energy -0.136 eV/atom
Same arrangement of atoms: Mg23Pr6C, Mg23Sm6C, Mg23Gd6C

### Mg14LaC
Space group P1 (No. 1), 16 atoms in the conventional cell
Cell: a = 6.109 Å, b = 6.197 Å, c = 11.051 Å, α = 90.18 °, β = 96.36 °, γ = 118.59 °
La ×1; neighbours 1 C at 2.47 Å, 17 Mg at 3.15–4.14 Å
Mg ×1; neighbours 11 Mg at 2.91–3.38 Å
Mg ×1; neighbours 12 Mg at 3.05–3.42 Å
Mg ×1; neighbours 1 C at 2.26 Å, 8 Mg at 2.89–3.49 Å, 3 La at 3.35–3.96 Å
Mg ×1; neighbours 11 Mg at 2.91–3.44 Å
Mg ×1; neighbours 10 Mg at 3.11–3.43 Å, 2 La at 3.66–3.90 Å
Mg ×1; neighbours 12 Mg at 3.06–3.43 Å
Mg ×1; neighbours 1 C at 2.25 Å, 10 Mg at 2.99–3.49 Å, 1 La at 3.15 Å
Mg ×1; neighbours 10 Mg at 2.91–3.37 Å, 1 La at 3.22 Å
Mg ×1; neighbours 1 C at 2.26 Å, 10 Mg at 2.89–3.43 Å, 1 La at 3.99 Å
Mg ×1; neighbours 10 Mg at 3.05–3.30 Å, 2 La at 3.79–4.14 Å
Mg ×1; neighbours 11 Mg at 2.95–3.39 Å, 1 La at 3.50 Å
Mg ×1; neighbours 10 Mg at 3.05–3.44 Å, 2 La at 4.04–4.09 Å
Mg ×1; neighbours 1 C at 2.26 Å, 10 Mg at 2.88–3.42 Å, 1 La at 3.73 Å
Mg ×1; neighbours 1 C at 2.28 Å, 7 Mg at 2.88–3.45 Å, 3 La at 3.37–3.85 Å
C ×1; neighbours 5 Mg at 2.25–2.28 Å, 1 La at 2.47 Å
Volume 364.3 Å³ per formula unit, formation energy 0.057 eV/atom

* * *

La2CN2O2
Space group P1 (No. 1), 7 atoms in the conventional cell
Cell: a = 3.926 Å, b = 4.147 Å, c = 6.785 Å, α = 72.85 °, β = 76.82 °, γ = 89.82 °
La ×1 at 0.8799 0.8686 0.3019
La ×1 at 0.2195 0.1811 0.6930
C ×1 at 0.4020 0.4458 0.0669
N ×1 at 0.5135 0.7943 0.0130
N ×1 at 0.6919 0.4682 0.9264
O ×1 at 0.2971 0.7665 0.5113
O ×1 at 0.7960 0.2754 0.4876
Volume 102.5 Å³ per formula unit, formation energy -1.668 eV/atom

---

Li2MnF4
Space group Pnn2 (No. 34), 56 atoms in the conventional cell
Cell: a = 4.970 Å, b = 10.015 Å, c = 12.205 Å
Li ×2 at 0.5000 0.5000 0.3360
Li ×2 at 0.5000 0.5000 0.6770
Li ×2 at 0.0000 0.5000 0.5690
Li ×2 at 0.5000 0.5000 0.9650
Li ×4 at 0.4575 0.8120 0.8514
Li ×4 at 0.4910 0.7413 0.2030
Mn ×2 at 0.0000 0.5000 0.1365
Mn ×2 at 0.0000 0.5000 0.8419
Mn ×4 at 0.5099 0.7281 0.4996
F ×4 at 0.7911 0.5979 0.7237
F ×4 at 0.7571 0.6054 0.2395
F ×4 at 0.8057 0.5902 0.9896
F ×4 at 0.2590 0.6567 0.1053
F ×4 at 0.2893 0.6437 0.8784
F ×4 at 0.7855 0.5882 0.4640
F ×4 at 0.2701 0.6364 0.6125
F ×4 at 0.3212 0.6694 0.3530
Volume 75.9 Å³ per formula unit, formation energy -3.052 eV/atom

---

Sr2MgNiRuO6
Space group C2/m (No. 12), 22 atoms in the conventional cell
Cell: a = 10.713 Å, b = 5.324 Å, c = 5.110 Å, β = 108.65 °
Sr ×4 at 0.7974 0.0000 0.3072
Mg ×2 at 0.0000 0.5000 0.0000
Ni ×2 at 0.5000 0.5000 0.0000
Ru ×2 at 0.0000 0.5000 0.5000
O ×8 at 0.5769 0.2542 0.2799
O ×4 at 0.8417 0.5000 0.1939
Volume 138.1 Å³ per formula unit, formation energy -2.122 eV/atom

---

LiNiPO4
Space group Pna2_1 (No. 33), 56 atoms in the conventional cell
Cell: a = 7.903 Å, b = 17.249 Å, c = 4.701 Å
Li ×4 at 0.6045 0.7708 0.4740
Li ×4 at 0.6154 0.5462 0.5359
Ni ×4 at 0.5195 0.9231 0.0029
Ni ×4 at 0.6254 0.3501 0.4736
P ×4 at 0.6934 0.6874 0.9530
P ×4 at 0.7443 0.9398 0.4208
O ×4 at 0.5911 0.6370 0.7430
O ×4 at 0.6161 0.9992 0.2949
O ×4 at 0.5813 0.4581 0.8073
O ×4 at 0.6604 0.1446 0.5930
O ×4 at 0.5585 0.7083 0.1756
O ×4 at 0.7317 0.9351 0.7472
O ×4 at 0.7571 0.7598 0.7916
O ×4 at 0.8137 0.3628 0.7786
Volume 80.1 Å³ per formula unit, formation energy -2.207 eV/atom

---

LiFe3O3F4
Space group R3m (No. 160), 33 atoms in the conventional cell
Cell: a = 8.277 Å, c = 6.579 Å
Li ×3 at 0.0000 0.0000 0.0328
Fe ×9 at 0.2512 0.1256 0.5938
O ×9 at 0.1267 0.8733 0.4890
F ×9 at 0.4213 0.2106 0.3837
F ×3 at 0.0000 0.0000 0.7546
Volume 130.1 Å³ per formula unit, formation energy -2.211 eV/atom

---

NdAg2In
Space group Fm-3m (No. 225), 16 atoms in the conventional cell
Cell: a = 7.007 Å
Nd ×4 at 0.5000 0.0000 0.0000
In ×4 at 0.0000 0.5000 0.5000
Ag ×8 at 0.2500 0.7500 0.7500
Volume 86.0 Å³ per formula unit, formation energy -0.409 eV/atom
Same arrangement of atoms: HoRh2Cd, LuScRu2, LuRh2Zn, HoPt2In